Crystal structures of SrEuInBiO6 (computed, from a machine-learned potential, ±1.5 kcal/mol)

a) F-43m, 141.4 Å³ per formula unit, energy above the lowest 38.0 kcal/mol; a = 8.270 Å
   Sr: 12 O at 2.92 Å
   Eu: 12 O at 2.92 Å
   In: 6 O at 2.09 Å
   Bi: 6 O at 2.04 Å
   O: 1 Bi at 2.04 Å, 1 In at 2.09 Å, 2 Sr at 2.92 Å, 2 Eu at 2.92 Å

b) P-1, 141.8 Å³ per formula unit, energy above the lowest 0.0 kcal/mol; a = 5.689 Å, b = 6.065 Å, c = 8.222 Å, α = 89.4 °, β = 89.7 °, γ = 89.7 °
   Sr: 8 O at 2.43–3.04 Å
   Eu: 8 O at 2.27–3.10 Å
   In: 6 O at 2.05–2.32 Å
   Bi: 6 O at 2.11–2.32 Å
   O: 1 In at 2.05–2.32 Å, 1 to 2 Eu at 2.27–3.10 Å, 1 Bi at 2.11–2.32 Å, 1 to 2 Sr at 2.43–3.04 Å

Crystal structures of SrGa2S4 (±5 kJ/mol)

A) Fddd, 161.3 Å³ per formula unit, energy above the lowest 0.0 kJ/mol; a = 12.179 Å, b = 20.417 Å, c = 20.760 Å
   Sr: 8 S at 3.08–3.11 Å
   Ga: 4 S at 2.24–2.30 Å
   S: 2 Ga at 2.24–2.30 Å, 2 Sr at 3.08–3.11 Å

B) Cccm, 161.9 Å³ per formula unit, energy above the lowest 10.1 kJ/mol; a = 5.998 Å, b = 10.361 Å, c = 10.419 Å
   Sr: 8 S at 3.08–3.12 Å
   Ga: 4 S at 2.26–2.32 Å
   S: 2 Ga at 2.26–2.32 Å, 2 Sr at 3.08–3.12 Å

Crystal structures of SrGa2Te4

A) I422, 222.9 Å³ per formula unit, relative energy 8.9 kJ/mol
   Sr: 8 Te at 3.45 Å
   Ga: 4 Te at 2.63 Å
   Te: 2 Ga at 2.63 Å, 2 Sr at 3.45 Å

B) Cccm, 224.3 Å³ per formula unit, relative energy 0.0 kJ/mol
   Sr: 8 Te at 3.42–3.45 Å
   Ga: 4 Te at 2.61–2.66 Å
   Te: 2 Ga at 2.61–2.66 Å, 2 Sr at 3.42 Å
   Te: 2 Ga at 2.63 Å, 2 Sr at 3.45 Å

Crystal structures of SrGaBO4 (±7 meV/atom)

A) Pbam, 101.9 Å³ per formula unit, energy above the lowest 3 meV/atom
   Sr: 7 O at 2.46–3.00 Å
   Ga: 4 O at 1.81–1.85 Å
   B: 3 O at 1.36–1.38 Å
   O: 0 to 2 Ga at 1.81–1.85 Å, 1 to 4 Sr at 2.46–3.00 Å, 0 to 1 B at 1.36–1.38 Å

B) P2_12_12, 101.9 Å³ per formula unit, energy above the lowest 3 meV/atom
   Sr: 7 O at 2.46–3.03 Å
   Ga: 4 O at 1.81–1.85 Å
   B: 3 O at 1.36–1.38 Å
   O: 0 to 1 B at 1.36–1.38 Å, 1 to 4 Sr at 2.46–3.03 Å, 0 to 2 Ga at 1.81–1.85 Å

C) Pccn, 98.3 Å³ per formula unit, energy above the lowest 0 meV/atom
   Sr: 8 O at 2.47–3.19 Å
   Ga: 4 O at 1.82–1.85 Å
   B: 3 O at 1.36–1.39 Å
   O: 0 to 1 B at 1.36–1.39 Å, 0 to 2 Ga at 1.82–1.85 Å, 1 to 4 Sr at 2.47–3.19 Å